Relaxed crystal structure (computed, machine-learned potential, ±3 kJ/mol per atom)

MgCu2S4
Space group P1 (No. 1), 7 atoms in the conventional cell
Cell: a = 3.623 Å, b = 5.132 Å, c = 6.914 Å, α = 72.85 °, β = 87.06 °, γ = 82.27 °
Mg ×1 at 0.4572 0.2357 0.1816; neighbours 5 S at 2.41–2.64 Å
Cu ×1 at 0.5648 0.5376 0.5331; neighbours 5 S at 2.30–2.43 Å
Cu ×1 at 0.0112 0.9240 0.9626; neighbours 5 S at 2.34–2.66 Å
S ×1 at 0.5281 0.7215 0.1719; neighbours 3 Cu at 2.36–2.40 Å, 2 Mg at 2.52–2.64 Å
S ×1 at 0.0277 0.7746 0.6242; neighbours 1 S at 2.08 Å, 3 Cu at 2.31–2.66 Å
S ×1 at 0.9440 0.1729 0.4288; neighbours 1 S at 2.08 Å, 1 Cu at 2.43 Å, 2 Mg at 2.44 Å
S ×1 at 0.4670 0.2169 0.8373; neighbours 3 Cu at 2.30–2.35 Å, 1 Mg at 2.41 Å
Volume 121.7 Å³ per formula unit, formation energy -328 kJ/mol